## Ag3AsS3 polymorphs (computed, from a machine-learned potential, ±5 kJ/mol)

a) R3c, 145.5 Å³ per formula unit, energy above the lowest 3.6 kJ/mol; a = 10.714 Å, c = 8.780 Å
   Ag (0.036, 0.420, 0.519): 3 S at 2.43–2.80 Å
   As (0.000, 0.000, 0.634): 3 S at 2.27 Å
   S (0.881, 0.787, 0.509): 1 As at 2.27 Å, 3 Ag at 2.43–2.80 Å

b) C2/c, 147.8 Å³ per formula unit, energy above the lowest 0.0 kJ/mol; a = 11.915 Å, b = 6.277 Å, c = 16.862 Å, β = 110.3 °
   Ag (0.328, 0.211, 0.716): 3 S at 2.46–2.59 Å
   Ag (0.023, 0.201, 0.634): 4 S at 2.49–3.09 Å
   Ag (0.626, 0.679, 0.439): 4 S at 2.47–3.00 Å
   As (0.177, 0.689, 0.571): 3 S at 2.25–2.29 Å
   S (0.319, 0.551, 0.914): 1 As at 2.29 Å, 4 Ag at 2.47–3.00 Å
   S (0.848, 0.104, 0.676): 1 As at 2.25 Å, 4 Ag at 2.49–3.09 Å
   S (0.948, 0.601, 0.861): 1 As at 2.25 Å, 3 Ag at 2.46–2.53 Å

c) Cc, 151.6 Å³ per formula unit, energy above the lowest 135.1 kJ/mol; a = 5.563 Å, b = 18.482 Å, c = 5.914 Å, β = 94.3 °
   Ag (0.812, 0.479, 0.222): 3 S at 2.55–3.09 Å, 1 As at 2.63 Å
   Ag (0.620, 0.192, 0.495): 4 S at 2.41–3.02 Å
   Ag (0.745, 0.174, 0.971): 2 S at 2.47–2.80 Å, 1 As at 2.51 Å
   As (0.426, 0.446, 0.581): 2 S at 2.27–2.31 Å, 2 Ag at 2.51–2.63 Å
   S (0.026, 0.224, 0.629): 1 S at 2.11 Å, 4 Ag at 2.41–2.80 Å
   S (0.727, 0.362, 0.000): 1 S at 2.11 Å, 2 Ag at 2.41–2.56 Å
   S (0.707, 0.035, 0.384): 2 As at 2.27–2.31 Å, 3 Ag at 2.55–3.09 Å

## Crystal structure (±0.03 eV/atom)

### Ag3MgAs2O8
Space group P1 (No. 1), 14 atoms in the conventional cell
Cell: a = 5.683 Å, b = 6.156 Å, c = 6.289 Å, α = 97.17 °, β = 93.93 °, γ = 90.45 °
Mg ×1 at 0.3069 0.8700 0.9057; neighbours 4 O at 1.91–2.07 Å
Ag ×1 at 0.7936 0.0335 0.5824; neighbours 5 O at 2.34–2.69 Å
Ag ×1 at 0.4634 0.3809 0.9766; neighbours 2 O at 2.12–2.14 Å
Ag ×1 at 0.9823 0.5318 0.2940; neighbours 5 O at 2.09–2.68 Å
As ×1 at 0.8973 0.0166 0.0717; neighbours 4 O at 1.67–1.71 Å
As ×1 at 0.4763 0.5372 0.5040; neighbours 4 O at 1.67–1.72 Å
O ×1 at 0.6399 0.9223 0.9499; neighbours 1 As at 1.67 Å, 1 Mg at 1.91 Å, 1 Ag at 2.69 Å
O ×1 at 0.8421 0.2062 0.2773; neighbours 1 As at 1.68 Å, 2 Ag at 2.14–2.34 Å
O ×1 at 0.6790 0.6893 0.3997; neighbours 1 As at 1.70 Å, 2 Ag at 2.09–2.35 Å
O ×1 at 0.5992 0.3718 0.6701; neighbours 1 As at 1.67 Å, 2 Ag at 2.12–2.39 Å
O ×1 at 0.3222 0.3963 0.2848; neighbours 1 As at 1.72 Å, 2 Ag at 2.11–2.14 Å
O ×1 at 0.2757 0.6952 0.6282; neighbours 1 As at 1.68 Å, 1 Mg at 1.93 Å, 1 Ag at 2.68 Å
O ×1 at 0.0805 0.8123 0.1377; neighbours 1 As at 1.71 Å, 1 Mg at 2.07 Å, 1 Ag at 2.18 Å
O ×1 at 0.0687 0.1097 0.8909; neighbours 1 As at 1.70 Å, 1 Mg at 2.02 Å, 1 Ag at 2.40 Å
Volume 217.8 Å³ per formula unit, formation energy -1.194 eV/atom